## Isostructural Z3Al, Z = La, Ce, Pr, Tb, Dy and Lu, Pm-3m (No. 221) (computed, ±1.2 kcal/mol per atom)

compound: La3Al, Ce3Al, Pr3Al, Tb3Al, Dy3Al, Lu3Al
a (Å): 4.974, 4.794, 4.836, 4.732, 4.703, 4.635
volume per formula unit (Å³): 123.0, 110.2, 113.1, 106.0, 104.0, 99.6
formation energy (kcal/mol): -17, -20, -21, -21, -21, -18

* * *

## Isostructural QAl3, Q = Pa, U, Np and Pu, P6_3/mmc (No. 194) (±0.07 eV per atom)

| compound | a (Å) | c (Å) | volume per formula unit (Å³) | Q–Al distance (Å) | energy of formation (eV per formula unit) |
| --- | --- | --- | --- | --- | --- |
| PaAl3 | 6.250 | 4.571 | 77.3 | 3.04 | −1.47 |
| UAl3 | 6.196 | 4.589 | 76.3 | 3.02 | −1.12 |
| NpAl3 | 6.186 | 4.611 | 76.4 | 3.02 | −1.26 |
| PuAl3 | 6.167 | 4.620 | 76.1 | 3.01 | −1.68 |

* * *

## Relaxed crystal structures (±5 kJ/mol per atom)

### BePt2Al
Space group Immm (No. 71), 8 atoms in the conventional cell
Cell: a = 3.817 Å, b = 4.023 Å, c = 6.709 Å
Be ×2 at 0.0000 0.5000 0.0000; neighbours 8 Pt at 2.45–2.71 Å
Al ×2 at 0.5000 0.0000 0.0000; neighbours 8 Pt at 2.54–2.63 Å
Pt ×4 at 0.0000 0.0000 0.7301; neighbours 4 Be at 2.45–2.71 Å, 4 Al at 2.54–2.63 Å, 5 Pt at 2.79–3.09 Å
Volume 51.5 Å³ per formula unit, formation energy -313 kJ/mol

### AlBi3
Space group Pm-3m (No. 221), 4 atoms in the conventional cell
Cell: a = 4.846 Å
Al ×1 at 0.0000 0.0000 0.0000
Bi ×3 at 0.0000 0.5000 0.5000; neighbours 8 Bi at 3.43 Å
Volume 113.8 Å³ per formula unit, formation energy 94 kJ/mol

### Al3Bi5Br12
Space group R-3c (No. 167), 120 atoms in the conventional cell
Cell: a = 12.195 Å, c = 30.844 Å
Al ×18 at 0.1474 0.3333 0.5833; neighbours 4 Br at 2.29 Å
Bi ×12 at 0.6667 0.3333 0.6602; neighbours 3 Br at 3.42 Å
Bi ×18 at 0.4899 0.6667 0.4167; neighbours 2 Br at 3.53 Å
Br ×36 at 0.6580 0.9179 0.6441; neighbours 1 Al at 2.29 Å
Br ×36 at 0.8391 0.7862 0.5927; neighbours 1 Al at 2.31 Å, 2 Bi at 3.42–3.53 Å
Volume 662.1 Å³ per formula unit, formation energy -1804 kJ/mol

* * *

## Isostructural AlX, X = N, P, As and Sb, P6_3mc (No. 186) (±0.05 eV per atom)

compound: AlN, AlP, AlAs, AlSb
a (Å): 3.102, 3.850, 3.989, 4.323
c (Å): 4.969, 6.324, 6.557, 7.120
volume per formula unit (Å³): 20.7, 40.6, 45.2, 57.6
X–Al distance (Å): 1.88, 2.36, 2.45, 2.65
formation energy from the elements (eV per formula unit): -3.26, -1.52, -1.28, -0.53

* * *

## Relaxed crystal structures (±5 kJ/mol per atom)

### NaAlTe2
Space group I4/mcm (No. 140), 16 atoms in the conventional cell
Cell: a = 8.132 Å, c = 6.791 Å
Na ×4 at 0.5000 0.5000 0.7500; neighbours 2 Na at 3.40 Å, 8 Te at 3.45 Å
Al ×4 at 0.0000 0.5000 0.2500; neighbours 4 Te at 2.63 Å
Te ×8 at 0.1742 0.6742 0.0000; neighbours 2 Al at 2.63 Å, 4 Na at 3.45 Å
Volume 112.3 Å³ per formula unit, formation energy -326 kJ/mol
Same arrangement of atoms: TlGaTe2, NaGaTe2, NaInTe2, KAlTe2

### NbAl3
Space group I4/mmm (No. 139), 8 atoms in the conventional cell
Cell: a = 3.825 Å, c = 8.596 Å
Nb ×2 at 0.5000 0.5000 0.5000; neighbours 12 Al at 2.70–2.88 Å, 4 Nb at 3.83 Å
Al ×2 at 0.0000 0.0000 0.5000; neighbours 4 Nb at 2.70 Å, 8 Al at 2.88 Å
Al ×4 at 0.5000 0.0000 0.7500; neighbours 8 Al at 2.70–2.88 Å, 4 Nb at 2.88 Å
Volume 62.9 Å³ per formula unit, formation energy -175 kJ/mol
Same arrangement of atoms: ZrIn3, PrBi3

* * *

## Isostructural ZAl2, Z = La, Ce, Pr, Nd, Ho and Tm, Fd-3m (No. 227) (±0.05 eV/atom)

| compound | a (Å) | volume per formula unit (Å³) | Z–Al distance (Å) | energy of formation (eV/atom) |
| --- | --- | --- | --- | --- |
| LaAl2 | 8.114 | 66.8 | 3.36 | -0.542 |
| CeAl2 | 7.974 | 63.4 | 3.31 | -0.571 |
| PrAl2 | 8.002 | 64.0 | 3.32 | -0.574 |
| NdAl2 | 7.968 | 63.2 | 3.30 | -0.579 |
| HoAl2 | 7.787 | 59.0 | 3.23 | -0.578 |
| TmAl2 | 7.753 | 58.2 | 3.21 | -0.552 |